## Relaxed crystal structures (computed, ±0.7 kcal/mol per atom)

Li2Ti2O5
Space group P2_1/c (No. 14), 36 atoms in the conventional cell
Cell: a = 8.407 Å, b = 5.205 Å, c = 11.525 Å, β = 110.89 °
Li ×4; neighbours 4 O at 1.93–2.01 Å
Li ×4; neighbours 4 O at 1.94–2.03 Å
Ti ×4; neighbours 4 O at 1.74–1.85 Å
Ti ×4; neighbours 4 O at 1.74–1.85 Å
O ×4; neighbours 1 Ti at 1.74 Å, 3 Li at 1.94–2.01 Å
O ×4; neighbours 2 Ti at 1.85 Å, 1 Li at 1.95 Å
O ×4; neighbours 2 Ti at 1.85 Å, 1 Li at 1.98 Å
O ×4; neighbours 2 Ti at 1.82 Å
O ×4; neighbours 1 Ti at 1.74 Å, 3 Li at 1.93–2.03 Å
Volume 117.8 Å³ per formula unit, formation energy -599 kcal/mol

Cu2FeZr3S8
Space group R-3m (No. 166), 42 atoms in the conventional cell
Cell: a = 7.359 Å, c = 17.628 Å
Zr ×9; neighbours 6 S at 2.54–2.57 Å
Fe ×3; neighbours 6 S at 2.52 Å
Cu ×6; neighbours 4 S at 2.29–2.34 Å
S ×6; neighbours 1 Cu at 2.34 Å, 3 Zr at 2.57 Å
S ×18; neighbours 1 Cu at 2.29 Å, 1 Fe at 2.52 Å, 2 Zr at 2.54 Å
Volume 275.6 Å³ per formula unit, formation energy -415 kcal/mol
Same arrangement of atoms: Mg2Sm3WS8, Cu2Cr3TiSe8, Mg2In3TiS8, Mg2NiTi3S8

La4Ti9O24
Space group Fddd (No. 70), 592 atoms in the conventional cell
Cell: a = 14.082 Å, b = 14.534 Å, c = 35.354 Å
La ×32
La ×16
La ×16
Ti ×32
Ti ×32
Ti ×32
Ti ×32
Ti ×16
O ×32
O ×32
O ×32
O ×32
O ×32
O ×32
O ×16
O ×32
O ×32
O ×32
O ×32
O ×32
O ×16
Volume 452.2 Å³ per formula unit, formation energy -2978 kcal/mol